# Crystal structures (computed, ±0.7 kcal/mol per atom)

RbK2NdF6
Space group Fm-3m (No. 225), 40 atoms in the conventional cell
Cell: a = 9.681 Å
K ×8 at 0.7500 0.2500 0.2500; neighbours 12 F at 3.43 Å
Rb ×4 at 0.0000 0.5000 0.0000; neighbours 6 F at 2.60 Å
Nd ×4 at 0.0000 0.0000 0.0000; neighbours 6 F at 2.24 Å
F ×24 at 0.7312 0.5000 0.0000; neighbours 1 Nd at 2.24 Å, 1 Rb at 2.60 Å, 4 K at 3.43 Å
Volume 226.9 Å³ per formula unit, formation energy -774 kcal/mol

K3NiF6
Space group I4/mmm (No. 139), 20 atoms in the conventional cell
Cell: a = 5.972 Å, c = 8.832 Å
K ×4 at 0.0000 0.5000 0.7500; neighbours 12 F at 3.00–3.07 Å
K ×2 at 0.5000 0.5000 0.0000; neighbours 6 F at 2.42–2.44 Å
Ni ×2 at 0.0000 0.0000 0.0000; neighbours 6 F at 1.80–1.97 Å
F ×8 at 0.7131 0.2869 0.5000; neighbours 1 Ni at 1.80 Å, 5 K at 2.42–3.07 Å
F ×4 at 0.5000 0.5000 0.7235; neighbours 1 Ni at 1.97 Å, 5 K at 2.44–3.00 Å
Volume 157.5 Å³ per formula unit, formation energy -596 kcal/mol

KNiF3
Space group Pm-3m (No. 221), 5 atoms in the conventional cell
Cell: a = 3.990 Å
K ×1 at 0.0000 0.0000 0.0000; neighbours 12 F at 2.82 Å
Ni ×1 at 0.5000 0.5000 0.5000; neighbours 6 F at 1.99 Å
F ×3 at 0.0000 0.5000 0.5000; neighbours 2 Ni at 1.99 Å, 4 K at 2.82 Å
Volume 63.5 Å³ per formula unit, formation energy -306 kcal/mol

K3Ni2F7
Space group I4/mmm (No. 139), 24 atoms in the conventional cell
Cell: a = 3.988 Å, c = 20.923 Å
K ×4 at 0.0000 0.0000 0.3152; neighbours 9 F at 2.60–2.82 Å
K ×2 at 0.5000 0.5000 0.0000; neighbours 12 F at 2.81 Å
Ni ×4 at 0.0000 0.0000 0.0960; neighbours 6 F at 1.99–2.01 Å
F ×2 at 0.0000 0.0000 0.0000; neighbours 2 Ni at 2.01 Å, 4 K at 2.82 Å
F ×8 at 0.0000 0.5000 0.4052; neighbours 2 Ni at 1.99 Å, 4 K at 2.74–2.81 Å
F ×4 at 0.0000 0.0000 0.1909; neighbours 1 Ni at 1.99 Å, 5 K at 2.60–2.82 Å
Volume 166.4 Å³ per formula unit, formation energy -750 kcal/mol

K2NiF4
Space group I4/mmm (No. 139), 14 atoms in the conventional cell
Cell: a = 3.983 Å, c = 12.971 Å
K ×4 at 0.0000 0.0000 0.3543; neighbours 9 F at 2.60–2.82 Å
Ni ×2 at 0.5000 0.5000 0.5000; neighbours 6 F at 1.99 Å
F ×4 at 0.0000 0.5000 0.5000; neighbours 2 Ni at 1.99 Å, 4 K at 2.75 Å
F ×4 at 0.0000 0.0000 0.1540; neighbours 1 Ni at 2.00 Å, 5 K at 2.60–2.82 Å
Volume 102.9 Å³ per formula unit, formation energy -444 kcal/mol

KNiVOF6
Space group Imma (No. 74), 40 atoms in the conventional cell
Cell: a = 7.346 Å, b = 7.550 Å, c = 10.294 Å
K ×4 at 0.5000 0.5000 0.0000; neighbours 6 F at 2.62–2.65 Å, 2 O at 2.84 Å
V ×4 at 0.0000 0.0000 0.0000; neighbours 6 F at 1.91–1.98 Å
Ni ×4 at 0.2500 0.7500 0.7500; neighbours 6 F at 1.99–2.01 Å
O ×4 at 0.5000 0.2500 0.7933; neighbours 2 K at 2.84 Å
F ×4 at 0.5000 0.7500 0.8239; neighbours 2 Ni at 1.99 Å, 2 K at 2.62 Å
F ×4 at 0.0000 0.2500 0.9408; neighbours 2 V at 1.98 Å
F ×16 at 0.6872 0.9411 0.6217; neighbours 1 V at 1.91 Å, 1 Ni at 2.01 Å, 1 K at 2.65 Å
Volume 142.7 Å³ per formula unit, formation energy -536 kcal/mol